Crystal structures (computed, from a machine-learned potential, ±5 kJ/mol per atom)

AlBr4
Space group C2/c (No. 15), 60 atoms in the conventional cell
Cell: a = 19.661 Å, b = 13.186 Å, c = 11.807 Å, β = 117.08 °
Al ×8 at 0.2498 0.0001 0.2494; neighbours 4 Br at 2.23–2.37 Å
Al ×4 at 0.0000 0.2507 0.2500; neighbours 4 Br at 2.23–2.37 Å
Br ×8 at 0.1265 0.9255 0.6619; neighbours 1 Al at 2.37 Å, 1 Br at 2.87 Å
Br ×8 at 0.2703 0.4310 0.9490; neighbours 1 Al at 2.37 Å, 1 Br at 2.87 Å
Br ×8 at 0.9452 0.3938 0.2990; neighbours 1 Al at 2.37 Å, 1 Br at 2.87 Å
Br ×8 at 0.5783 0.3377 0.9215; neighbours 1 Al at 2.23 Å
Br ×8 at 0.1597 0.5808 0.0837; neighbours 1 Al at 2.23 Å
Br ×8 at 0.2478 0.1689 0.7589; neighbours 1 Al at 2.23 Å
Volume 227.1 Å³ per formula unit, formation energy −386 kJ/mol

AlC8BrO5
Space group Imma (No. 74), 240 atoms in the conventional cell
Cell: a = 21.149 Å, b = 21.415 Å, c = 7.162 Å
Al ×8 at 0.8197 0.0000 0.5000; neighbours 6 O at 1.85–1.98 Å
Al ×8 at 0.2500 0.0994 0.2500; neighbours 6 O at 1.81–1.92 Å
C ×16 at 0.8818 0.0682 0.2153; neighbours 2 O at 1.25 Å, 1 C at 1.48 Å
C ×16 at 0.3062 0.1360 0.9213; neighbours 2 O at 1.25–1.27 Å, 1 C at 1.49 Å
C ×16 at 0.9434 0.0786 0.1213; neighbours 3 C at 1.38–1.48 Å
C ×16 at 0.3262 0.1935 0.8204; neighbours 3 C at 1.38–1.49 Å
C ×8 at 0.0000 0.0610 0.2044; neighbours 2 C at 1.39 Å
C ×8 at 0.3106 0.2500 0.9029; neighbours 2 C at 1.39 Å
C ×16 at 0.9528 0.1083 0.9531; neighbours 2 C at 1.35–1.38 Å
C ×16 at 0.3570 0.2020 0.6530; neighbours 2 C at 1.35–1.38 Å
C ×8 at 0.0000 0.1257 0.8375; neighbours 2 C at 1.35 Å, 1 Br at 1.88 Å
C ×8 at 0.3747 0.2500 0.5415; neighbours 2 C at 1.35 Å, 1 Br at 1.88 Å
Br ×8 at 0.0000 0.1595 0.5955; neighbours 1 C at 1.88 Å
Br ×8 at 0.4112 0.2500 0.3024; neighbours 1 C at 1.88 Å
O ×16 at 0.7485 0.0202 0.3542; neighbours 1 O at 1.49 Å, 2 Al at 1.85–1.88 Å
O ×16 at 0.8805 0.0235 0.3291; neighbours 1 C at 1.26 Å, 1 Al at 1.85 Å
O ×16 at 0.2670 0.1481 0.0505; neighbours 1 C at 1.27 Å, 1 Al at 1.81 Å
O ×16 at 0.8374 0.1053 0.1817; neighbours 1 C at 1.25 Å, 1 Al at 1.92 Å
O ×16 at 0.3273 0.0832 0.8821; neighbours 1 C at 1.25 Å, 1 Al at 1.98 Å
Volume 202.7 Å³ per formula unit, formation energy −572 kJ/mol

Ca2AlH10BrO8
Space group P-1 (No. 2), 22 atoms in the conventional cell
Cell: a = 5.702 Å, b = 5.731 Å, c = 8.720 Å, α = 74.46 °, β = 71.38 °, γ = 60.35 °
Ca ×2 at 0.6931 0.6821 0.9296; neighbours 7 O at 2.34–2.45 Å
Al ×1 at 0.0000 0.0000 0.0000; neighbours 6 O at 1.90 Å
H ×2 at 0.3020 0.1771 0.7695; neighbours 1 O at 0.96 Å
H ×2 at 0.2197 0.7134 0.7712; neighbours 1 O at 0.96 Å
H ×2 at 0.7438 0.2524 0.7721; neighbours 1 O at 0.96 Å
H ×2 at 0.9979 0.7097 0.5741; neighbours 1 O at 0.97 Å
H ×2 at 0.7249 0.7126 0.5720; neighbours 1 O at 0.97 Å
Br ×1 at 0.5000 0.5000 0.5000
O ×2 at 0.2984 0.0832 0.8787; neighbours 1 H at 0.96 Å, 1 Al at 1.90 Å, 2 Ca at 2.35–2.43 Å
O ×2 at 0.1026 0.7201 0.8789; neighbours 1 H at 0.96 Å, 1 Al at 1.90 Å, 2 Ca at 2.34–2.45 Å
O ×2 at 0.7387 0.2769 0.8780; neighbours 1 H at 0.96 Å, 1 Al at 1.91 Å, 2 Ca at 2.36–2.44 Å
O ×2 at 0.8070 0.7619 0.6318; neighbours 2 H at 0.97 Å, 1 Ca at 2.44 Å
Volume 232.6 Å³ per formula unit, formation energy −3906 kJ/mol

CeAl3Br12
Space group P3_121 (No. 152), 48 atoms in the conventional cell
Cell: a = 10.265 Å, c = 18.350 Å
Ce ×3 at 0.7252 0.0000 0.3333; neighbours 8 Br at 2.96–3.10 Å
Al ×6 at 0.3117 0.6315 0.7252; neighbours 4 Br at 2.24–2.37 Å
Al ×3 at 0.1041 0.0000 0.8333; neighbours 4 Br at 2.30 Å
Br ×6 at 0.0757 0.2018 0.8626; neighbours 1 Al at 2.30 Å, 1 Ce at 3.09 Å
Br ×6 at 0.0801 0.5737 0.7810; neighbours 1 Al at 2.37 Å, 1 Ce at 2.96 Å
Br ×6 at 0.4971 0.2846 0.5358; neighbours 1 Al at 2.24 Å
Br ×6 at 0.2374 0.5366 0.9563; neighbours 1 Al at 2.35 Å, 1 Ce at 3.01 Å
Br ×6 at 0.2451 0.0304 0.7305; neighbours 1 Al at 2.30 Å, 1 Ce at 3.10 Å
Br ×6 at 0.3025 0.4186 0.6878; neighbours 1 Al at 2.25 Å
Volume 558.1 Å³ per formula unit, formation energy −2373 kJ/mol